## Crystal structures of Li4VO4F (computed, ±7 meV/atom)

A) P2_1, 115.4 Å³ per formula unit, relative energy 26 meV/atom
   Li: 1 F at 1.75–1.84 Å, 3 O at 1.93–2.15 Å
   V: 4 O at 1.68–1.73 Å
   O: 1 V at 1.68–1.73 Å, 2 to 4 Li at 1.93–2.15 Å
   F: 4 Li at 1.75–1.84 Å

B) Cc, 109.4 Å³ per formula unit, relative energy 0 meV/atom
   Li: 1 F at 1.84–1.86 Å, 3 O at 1.91–2.07 Å
   V: 4 O at 1.71 Å
   O: 1 V at 1.71 Å, 3 Li at 1.91–2.07 Å
   F: 4 Li at 1.84–1.86 Å


## Crystal structures of Li4VP6O18

a) P1, 323.7 Å³ per formula unit, energy above the lowest 21 meV/atom; a = 7.084 Å, b = 7.288 Å, c = 7.751 Å, α = 115.6 °, β = 108.7 °, γ = 97.8 °
   Li: 4 to 5 O at 1.97–2.45 Å
   V: 5 O at 2.08–2.20 Å
   P: 4 O at 1.47–1.62 Å
   O: 1 to 2 P at 1.47–1.62 Å, 0 to 1 V at 2.08–2.20 Å, 0 to 3 Li at 1.97–2.45 Å
b) C2/c, 319.8 Å³ per formula unit, energy above the lowest 0 meV/atom; a = 12.371 Å, b = 8.095 Å, c = 12.824 Å, β = 95.1 °
   Li: 4 to 5 O at 1.89–2.37 Å
   V: 6 O at 2.13–2.15 Å
   P: 4 O at 1.47–1.61 Å
   O: 1 to 2 P at 1.47–1.61 Å, 0 to 3 Li at 1.89–2.37 Å, 0 to 1 V at 2.13–2.15 Å


## Crystal structures of Li4WO5 (±6 kJ/mol)

A) P-1, 99.6 Å³ per formula unit, energy above the lowest 363.7 kJ/mol
   Li: 4 to 6 O at 1.86–2.35 Å
   W: 5 O at 1.86–2.33 Å
   O: 1 W at 1.86–2.33 Å, 3 to 4 Li at 1.86–2.35 Å, 0 to 1 O at 1.52 Å
B) I4, 87.1 Å³ per formula unit, energy above the lowest 31.0 kJ/mol
   Li: 6 O at 1.96–2.22 Å
   W: 6 O at 1.84–2.26 Å
   O: 1 to 2 W at 1.84–2.26 Å, 4 to 5 Li at 1.96–2.22 Å
C) P-1, 87.4 Å³ per formula unit, energy above the lowest 0.0 kJ/mol
   Li: 6 O at 2.02–2.27 Å
   W: 6 O at 1.82–2.08 Å
   O: 1 to 2 W at 1.82–2.08 Å, 4 to 5 Li at 2.02–2.27 Å